# Relaxed crystal structures (computed, ±0.05 eV/atom)

DyCr4Mn2Ge6
Space group Cmm2 (No. 35), 26 atoms in the conventional cell
Cell: a = 5.152 Å, b = 8.918 Å, c = 8.226 Å
Dy ×2 at 0.0000 0.0000 0.0003; neighbours 8 Ge at 2.85–2.98 Å, 8 Cr at 3.30 Å, 4 Mn at 3.30 Å
Mn ×4 at 0.7500 0.2500 0.7491; neighbours 6 Ge at 2.53–2.69 Å, 2 Cr at 2.57 Å, 2 Mn at 2.58 Å, 2 Dy at 3.30 Å
Cr ×2 at 0.0000 0.5000 0.7498; neighbours 6 Ge at 2.52–2.69 Å, 4 Mn at 2.57 Å, 2 Dy at 3.30 Å
Cr ×4 at 0.7500 0.2500 0.2509; neighbours 6 Ge at 2.54–2.69 Å, 4 Cr at 2.57 Å, 2 Dy at 3.30 Å
Cr ×2 at 0.0000 0.5000 0.2501; neighbours 6 Ge at 2.53–2.70 Å, 4 Cr at 2.57 Å, 2 Dy at 3.30 Å
Ge ×4 at 0.0000 0.3350 0.5009; neighbours 4 Cr at 2.52–2.54 Å, 2 Mn at 2.53 Å
Ge ×4 at 0.0000 0.3338 0.9985; neighbours 4 Cr at 2.53–2.55 Å, 2 Mn at 2.54 Å, 3 Dy at 2.97 Å
Ge ×2 at 0.0000 0.0000 0.6538; neighbours 1 Ge at 2.52 Å, 4 Mn at 2.69 Å, 2 Cr at 2.69 Å, 1 Dy at 2.85 Å
Ge ×2 at 0.0000 0.0000 0.3473; neighbours 1 Ge at 2.52 Å, 6 Cr at 2.69 Å, 1 Dy at 2.85 Å
Volume 188.9 Å³ per formula unit, formation energy -0.261 eV/atom

Ca5Si6O22
Space group Cc (No. 9), 132 atoms in the conventional cell
Cell: a = 11.089 Å, b = 7.280 Å, c = 22.521 Å, β = 99.09 °
Ca ×4 at 0.6406 0.9092 0.0356; neighbours 7 O at 2.26–3.09 Å
Ca ×4 at 0.3671 0.8342 0.4644; neighbours 7 O at 2.31–2.57 Å
Ca ×4 at 0.1468 0.9122 0.0553; neighbours 8 O at 2.41–2.80 Å
Ca ×4 at 0.3733 0.3370 0.4517; neighbours 7 O at 2.34–2.58 Å
Ca ×4 at 0.6818 0.6889 0.2874; neighbours 7 O at 2.22–2.79 Å
Si ×4 at 0.6091 0.3846 0.9156; neighbours 4 O at 1.58–1.67 Å
Si ×4 at 0.3996 0.3078 0.5902; neighbours 4 O at 1.60–1.63 Å
Si ×4 at 0.4958 0.6723 0.8201; neighbours 4 O at 1.58–1.65 Å
Si ×4 at 0.4996 0.5912 0.6832; neighbours 4 O at 1.60–1.64 Å
Si ×4 at 0.6022 0.9670 0.8970; neighbours 4 O at 1.61–1.67 Å
Si ×4 at 0.4048 0.8844 0.5973; neighbours 4 O at 1.61 Å
O ×4 at 0.0922 0.0269 0.8588; neighbours 2 Si at 1.63–1.65 Å, 1 Ca at 2.56 Å
O ×4 at 0.9153 0.9300 0.6515; neighbours 2 Si at 1.60–1.63 Å
O ×4 at 0.5672 0.8691 0.8307; neighbours 2 Si at 1.64 Å
O ×4 at 0.4383 0.7849 0.6624; neighbours 2 Si at 1.60–1.62 Å
O ×4 at 0.7333 0.9111 0.9335; neighbours 1 Si at 1.61 Å, 3 Ca at 2.36–2.66 Å
O ×4 at 0.2792 0.8222 0.5565; neighbours 1 Si at 1.61 Å, 3 Ca at 2.28–2.43 Å
O ×4 at 0.2406 0.9124 0.9540; neighbours 1 Si at 1.59 Å, 3 Ca at 2.31–2.65 Å
O ×4 at 0.7734 0.8536 0.5476; neighbours 1 Si at 1.60 Å, 3 Ca at 2.26–2.58 Å
O ×4 at 0.5022 0.9321 0.9402; neighbours 1 Si at 1.61 Å, 3 Ca at 2.39–2.46 Å
O ×4 at 0.5126 0.8536 0.5581; neighbours 1 Si at 1.61 Å, 3 Ca at 2.34–2.45 Å
O ×4 at 0.5028 0.4026 0.9546; neighbours 1 Si at 1.58 Å, 3 Ca at 2.32–2.56 Å
O ×4 at 0.5093 0.3303 0.5519; neighbours 1 Si at 1.61 Å, 3 Ca at 2.34–2.51 Å
O ×4 at 0.6064 0.1877 0.8777; neighbours 2 Si at 1.67 Å, 1 Ca at 2.49 Å
O ×4 at 0.3886 0.0988 0.6145; neighbours 2 Si at 1.62 Å, 1 Ca at 2.80 Å
O ×4 at 0.5055 0.5827 0.7550; neighbours 2 Si at 1.61 Å, 1 Ca at 2.79 Å
O ×4 at 0.4683 0.8528 0.2581; neighbours 1 Ca at 2.64 Å
O ×4 at 0.3629 0.6865 0.8370; neighbours 1 Si at 1.58 Å, 2 Ca at 2.32–2.57 Å
O ×4 at 0.1372 0.0891 0.6647; neighbours 1 O at 1.50 Å, 1 Si at 1.64 Å, 1 Ca at 2.48 Å
O ×4 at 0.3260 0.2537 0.8523; neighbours 1 Ca at 2.57 Å
O ×4 at 0.6692 0.0038 0.6713; neighbours 1 O at 1.20 Å, 1 Ca at 3.09 Å
O ×4 at 0.1692 0.0952 0.1930; neighbours 1 O at 1.50 Å, 1 Ca at 2.22 Å
O ×4 at 0.7120 0.9918 0.2238; neighbours 1 O at 1.20 Å, 1 Ca at 2.68 Å
Volume 448.8 Å³ per formula unit, formation energy -2.639 eV/atom

Ca2Al4W9Si8O24
Space group P-1 (No. 2), 47 atoms in the conventional cell
Cell: a = 6.658 Å, b = 9.927 Å, c = 10.896 Å, α = 103.37 °, β = 96.80 °, γ = 105.01 °
Ca ×2 at 0.5496 0.7332 0.2401; neighbours 6 O at 2.39–3.11 Å
Al ×2 at 0.1490 0.1815 0.4207; neighbours 4 O at 1.70–1.78 Å
Al ×2 at 0.4180 0.3806 0.0649; neighbours 3 O at 1.82–2.01 Å
Si ×2 at 0.3912 0.7138 0.4958; neighbours 4 O at 1.59–1.69 Å
Si ×2 at 0.8375 0.5585 0.7039; neighbours 4 O at 1.63 Å
Si ×2 at 0.1222 0.8616 0.3769; neighbours 4 O at 1.58–1.65 Å
Si ×2 at 0.0879 0.4068 0.8394; neighbours 4 O at 1.58–1.67 Å
W ×2 at 0.6018 0.8933 0.0121; neighbours 5 W at 2.47–2.84 Å
W ×1 at 0.0000 0.0000 0.0000; neighbours 4 W at 2.62–2.65 Å
W ×2 at 0.7742 0.1373 0.1836; neighbours 2 O at 2.25–2.38 Å, 3 W at 2.46–2.58 Å
W ×2 at 0.6185 0.9586 0.8073; neighbours 2 O at 2.20–2.24 Å, 3 W at 2.47–2.56 Å
W ×2 at 0.2064 0.8101 0.0256; neighbours 1 O at 1.98 Å, 4 W at 2.46–2.65 Å
O ×2 at 0.9353 0.1201 0.4853; neighbours 1 Si at 1.58 Å, 1 Al at 1.70 Å
O ×2 at 0.6663 0.5425 0.0822; neighbours 1 Si at 1.64 Å, 2 Al at 1.94–2.01 Å, 1 Ca at 2.59 Å
O ×2 at 0.2446 0.5467 0.4418; neighbours 2 Si at 1.62 Å
O ×2 at 0.0825 0.2778 0.3130; neighbours 1 Si at 1.63 Å, 1 Al at 1.76 Å, 1 W at 2.25 Å
O ×2 at 0.6091 0.2097 0.3591; neighbours 1 Si at 1.59 Å, 2 W at 2.24–2.38 Å
O ×2 at 0.3741 0.2795 0.5349; neighbours 1 Si at 1.62 Å, 1 Al at 1.73 Å, 1 Ca at 2.48 Å
O ×2 at 0.3415 0.4729 0.2086; neighbours 1 Si at 1.63 Å, 1 Al at 1.82 Å, 1 Ca at 2.52 Å
O ×2 at 0.1975 0.0168 0.3454; neighbours 1 Si at 1.62 Å, 1 Al at 1.78 Å, 1 W at 2.20 Å
O ×2 at 0.9087 0.3667 0.9195; neighbours 1 Si at 1.58 Å, 1 W at 1.98 Å, 1 Ca at 3.11 Å
O ×2 at 0.3183 0.7909 0.3821; neighbours 2 Si at 1.64–1.69 Å, 1 Ca at 2.39 Å
O ×2 at 0.0486 0.5243 0.7656; neighbours 2 Si at 1.62–1.63 Å
O ×2 at 0.9200 0.7429 0.2713; neighbours 2 Si at 1.65–1.67 Å, 1 Ca at 2.42 Å
Volume 664.3 Å³ per formula unit, formation energy -2.166 eV/atom